Relaxed crystal structures (calculated, ±0.07 eV/atom)

La2SiS5
Space group P2_1/c (No. 14), 32 atoms in the conventional cell
Cell: a = 8.722 Å, b = 8.343 Å, c = 12.175 Å, β = 91.92 °
La ×4 at 0.9957 0.0777 0.8380; neighbours 6 S at 2.71–3.09 Å
La ×4 at 0.7540 0.0693 0.4955; neighbours 7 S at 2.76–3.11 Å
Si ×4 at 0.4644 0.2992 0.2938; neighbours 3 S at 2.02 Å
S ×4 at 0.9756 0.9119 0.6326; neighbours 4 La at 2.82–2.88 Å
S ×4 at 0.5538 0.7120 0.0509; neighbours 1 Si at 2.04 Å, 2 La at 2.97–3.01 Å
S ×4 at 0.7288 0.8428 0.2995; neighbours 1 Si at 2.03 Å, 2 La at 3.05 Å
S ×4 at 0.8278 0.3882 0.5279; neighbours 3 La at 2.71–2.79 Å
S ×4 at 0.6740 0.1502 0.7364; neighbours 1 Si at 2.02 Å, 2 La at 3.09–3.11 Å
Volume 221.4 Å³ per formula unit, formation energy -1.666 eV/atom

BaCaBiSbO6
Space group P222 (No. 16), 40 atoms in the conventional cell
Cell: a = 8.311 Å, b = 8.363 Å, c = 8.411 Å
Ba ×1 at 0.0000 0.5000 0.0000; neighbours 12 O at 2.80–3.28 Å
Ba ×1 at 0.5000 0.0000 0.5000; neighbours 12 O at 2.79–3.01 Å
Ba ×1 at 0.0000 0.0000 0.0000; neighbours 12 O at 2.68–3.63 Å
Ba ×1 at 0.5000 0.5000 0.0000; neighbours 12 O at 2.66–3.25 Å
Ca ×1 at 0.5000 0.5000 0.5000; neighbours 8 O at 2.42–2.68 Å
Ca ×1 at 0.5000 0.0000 0.0000; neighbours 8 O at 2.39–3.15 Å
Ca ×1 at 0.0000 0.0000 0.5000; neighbours 8 O at 2.37–3.00 Å
Ca ×1 at 0.0000 0.5000 0.5000; neighbours 4 O at 2.32 Å
Bi ×4 at 0.7472 0.2507 0.7404; neighbours 6 O at 2.18–2.48 Å
Sb ×4 at 0.2522 0.7483 0.2617; neighbours 6 O at 1.97–2.01 Å
O ×4 at 0.3029 0.5161 0.2487; neighbours 1 Sb at 1.99 Å, 1 Bi at 2.26 Å, 2 Ba at 2.66–3.28 Å, 1 Ca at 2.68 Å
O ×4 at 0.2107 0.7592 0.0319; neighbours 1 Sb at 1.97 Å, 1 Bi at 2.48 Å, 3 Ba at 2.68–3.25 Å, 1 Ca at 3.15 Å
O ×4 at 0.0233 0.6980 0.3085; neighbours 1 Sb at 1.99 Å, 2 Ca at 2.32–3.00 Å, 1 Bi at 2.37 Å, 2 Ba at 3.08–3.63 Å
O ×4 at 0.2005 0.9767 0.3004; neighbours 1 Sb at 1.98 Å, 1 Bi at 2.36 Å, 1 Ca at 2.37 Å, 2 Ba at 3.01–3.03 Å
O ×4 at 0.3137 0.7220 0.4904; neighbours 1 Sb at 2.00 Å, 1 Bi at 2.18 Å, 1 Ca at 2.42 Å, 1 Ba at 2.79 Å
O ×4 at 0.4811 0.8074 0.2097; neighbours 1 Sb at 2.01 Å, 1 Bi at 2.30 Å, 1 Ca at 2.39 Å, 2 Ba at 2.93–3.12 Å
Volume 146.2 Å³ per formula unit, formation energy -2.249 eV/atom

MoTe6O6F30
Space group P-1 (No. 2), 43 atoms in the conventional cell
Cell: a = 8.891 Å, b = 8.900 Å, c = 8.962 Å, α = 68.22 °, β = 64.53 °, γ = 83.45 °
Te ×2 at 0.3217 0.7488 0.0824; neighbours 5 F at 1.82 Å, 1 O at 1.88 Å
Te ×2 at 0.3295 0.2446 0.5976; neighbours 5 F at 1.82 Å, 1 O at 1.88 Å
Te ×2 at 0.9989 0.7623 0.7534; neighbours 5 F at 1.82 Å, 1 O at 1.88 Å
Mo ×1 at 0.0000 0.0000 0.0000; neighbours 6 O at 1.89 Å
O ×2 at 0.1982 0.9304 0.0275; neighbours 1 Te at 1.88 Å, 1 Mo at 1.89 Å
O ×2 at 0.1251 0.1282 0.7604; neighbours 1 Te at 1.88 Å, 1 Mo at 1.89 Å
O ×2 at 0.9936 0.8222 0.9357; neighbours 1 Te at 1.88 Å, 1 Mo at 1.89 Å
F ×2 at 0.5172 0.8704 0.9405; neighbours 1 Te at 1.82 Å
F ×2 at 0.4372 0.5702 0.1386; neighbours 1 Te at 1.82 Å
F ×2 at 0.3338 0.7038 0.8948; neighbours 1 Te at 1.83 Å
F ×2 at 0.1282 0.6226 0.2254; neighbours 1 Te at 1.83 Å
F ×2 at 0.3136 0.7916 0.2692; neighbours 1 Te at 1.82 Å
F ×2 at 0.4415 0.0607 0.6467; neighbours 1 Te at 1.83 Å
F ×2 at 0.2216 0.4301 0.5450; neighbours 1 Te at 1.82 Å
F ×2 at 0.3185 0.2021 0.4188; neighbours 1 Te at 1.82 Å
F ×2 at 0.3452 0.2902 0.7733; neighbours 1 Te at 1.83 Å
F ×2 at 0.5282 0.3572 0.4428; neighbours 1 Te at 1.82 Å
F ×2 at 0.2017 0.8708 0.6053; neighbours 1 Te at 1.83 Å
F ×2 at 0.1032 0.5783 0.8220; neighbours 1 Te at 1.82 Å
F ×2 at 0.8938 0.9455 0.6814; neighbours 1 Te at 1.83 Å
F ×2 at 0.7972 0.6521 0.8986; neighbours 1 Te at 1.82 Å
F ×2 at 0.0036 0.7080 0.5748; neighbours 1 Te at 1.82 Å
Volume 593.6 Å³ per formula unit, formation energy -1.957 eV/atom

MgMnO3
Space group Amm2 (No. 38), 10 atoms in the conventional cell
Cell: a = 3.442 Å, b = 3.708 Å, c = 9.082 Å
Mg ×2 at 0.5000 0.0000 0.3443; neighbours 6 O at 2.05–2.14 Å
Mn ×2 at 0.0000 0.5000 0.5198; neighbours 5 O at 1.73–1.88 Å
O ×2 at 0.5000 0.5000 0.4406; neighbours 2 Mn at 1.87 Å, 2 Mg at 2.05 Å
O ×2 at 0.0000 0.0000 0.4846; neighbours 2 Mn at 1.88 Å, 2 Mg at 2.14 Å
O ×2 at 0.0000 0.5000 0.7107; neighbours 1 Mn at 1.73 Å, 2 Mg at 2.11 Å
Volume 58.0 Å³ per formula unit, formation energy -2.148 eV/atom

NaMgH18PO13
Space group P-1 (No. 2), 136 atoms in the conventional cell
Cell: a = 6.994 Å, b = 11.651 Å, c = 14.857 Å, α = 80.87 °, β = 76.72 °, γ = 73.21 °
Na: neighbours 6 to 7 O at 2.36–2.97 Å
Mg: neighbours 6 O at 2.04–2.10 Å
P: neighbours 4 O at 1.52–1.55 Å
H: neighbours 1 O at 0.96–1.02 Å
O: neighbours 0 to 1 P at 1.52–1.55 Å, 0 to 2 H at 0.96–1.02 Å, 0 to 1 Mg at 2.04–2.10 Å, 0 to 2 Na at 2.36–2.97 Å
Volume 280.6 Å³ per formula unit, formation energy -1.473 eV/atom

SrCu9Si4
Space group I4/mcm (No. 140), 56 atoms in the conventional cell
Cell: a = 8.116 Å, c = 11.589 Å
Sr ×4 at 0.5000 0.5000 0.2500; neighbours 16 Cu at 3.31–3.38 Å, 8 Si at 3.37 Å
Cu ×16 at 0.7037 0.4354 0.0000; neighbours 6 Cu at 2.45–2.66 Å, 4 Si at 2.51–2.56 Å, 2 Sr at 3.38 Å
Cu ×16 at 0.3761 0.1239 0.1830; neighbours 4 Si at 2.41–2.59 Å, 7 Cu at 2.54–3.29 Å, 2 Sr at 3.31 Å
Cu ×4 at 0.0000 0.5000 0.5000; neighbours 4 Si at 2.42 Å, 8 Cu at 2.46–2.55 Å
Si ×16 at 0.6757 0.1757 0.1155; neighbours 9 Cu at 2.41–2.59 Å, 2 Sr at 3.37 Å
Volume 190.8 Å³ per formula unit, formation energy -0.205 eV/atom

UV2
Space group P-3m1 (No. 164), 3 atoms in the conventional cell
Cell: a = 4.425 Å, c = 2.783 Å
U ×1 at 0.0000 0.0000 0.0000; neighbours 12 V at 2.69–3.21 Å, 8 U at 2.78–4.43 Å
V ×2 at 0.3333 0.6667 0.3037; neighbours 6 U at 2.69–3.21 Å, 8 V at 2.78–3.06 Å
Volume 47.2 Å³ per formula unit, formation energy 0.146 eV/atom

Bi2C3N9Br9
Space group P-1 (No. 2), 46 atoms in the conventional cell
Cell: a = 7.412 Å, b = 7.593 Å, c = 21.299 Å, α = 96.35 °, β = 91.48 °, γ = 108.32 °
Bi ×2 at 0.7744 0.5944 0.6635; neighbours 5 Br at 2.60–3.13 Å
Bi ×2 at 0.1898 0.3622 0.1456; neighbours 5 Br at 2.63–3.30 Å, 1 N at 2.86 Å
C ×2 at 0.7089 0.8185 0.4516; neighbours 3 N at 1.25–1.39 Å
C ×2 at 0.3079 0.3039 0.9041; neighbours 3 N at 1.25–1.39 Å
C ×2 at 0.4402 0.8161 0.7607; neighbours 2 N at 1.16–1.37 Å
Br ×2 at 0.3270 0.2585 0.7200; neighbours 1 N at 1.91 Å
Br ×2 at 0.8838 0.3622 0.7501; neighbours 2 Bi at 2.95–3.06 Å
Br ×2 at 0.0993 0.6733 0.6120; neighbours 1 Bi at 2.60 Å
Br ×2 at 0.8414 0.2626 0.0929; neighbours 1 Bi at 2.63 Å
Br ×2 at 0.6647 0.2964 0.5434; neighbours 1 N at 1.92 Å, 1 Bi at 3.13 Å
Br ×2 at 0.3527 0.6447 0.0382; neighbours 1 N at 1.92 Å, 1 Bi at 3.30 Å
Br ×2 at 0.6538 0.8381 0.6072; neighbours 1 Bi at 2.67 Å
Br ×2 at 0.2949 0.1009 0.0793; neighbours 1 Bi at 2.64 Å
Br ×2 at 0.9339 0.8796 0.7648; neighbours 2 Bi at 2.77–2.82 Å
N ×2 at 0.5738 0.8779 0.4393; neighbours 1 C at 1.25 Å, 1 Br at 1.92 Å
N ×2 at 0.4802 0.3702 0.8935; neighbours 1 C at 1.25 Å, 1 Br at 1.92 Å, 1 Bi at 2.86 Å
N ×2 at 0.8004 0.6968 0.4702; neighbours 1 N at 1.28 Å, 1 C at 1.39 Å
N ×2 at 0.1529 0.2200 0.9376; neighbours 1 N at 1.29 Å, 1 C at 1.39 Å
N ×2 at 0.9035 0.8511 0.4525; neighbours 1 N at 1.28 Å, 1 C at 1.38 Å
N ×2 at 0.1196 0.2635 0.8829; neighbours 1 N at 1.29 Å, 1 C at 1.38 Å
N ×2 at 0.4023 0.0393 0.7119; neighbours 1 N at 1.24 Å, 1 Br at 1.91 Å
N ×2 at 0.3940 0.9772 0.7636; neighbours 1 N at 1.24 Å, 1 C at 1.37 Å
N ×2 at 0.4786 0.6819 0.7665; neighbours 1 C at 1.16 Å
Volume 564.3 Å³ per formula unit, formation energy 0.493 eV/atom